Crystal structures of Li3NbF6 (calculated, ±6 kJ/mol)

a) P-1, 107.6 Å³ per formula unit, energy above the lowest 0.0 kJ/mol
   Li: 5 F at 1.85–2.27 Å
   Li: 6 F at 1.99–2.08 Å
   Nb: 6 F at 2.05–2.14 Å
   F: 3 Li at 1.85–2.05 Å, 1 Nb at 2.14 Å
   F: 2 Li at 1.87–1.99 Å, 1 Nb at 2.05 Å
   F: 3 Li at 1.88–2.27 Å, 1 Nb at 2.06 Å
b) P-1, 138.1 Å³ per formula unit, energy above the lowest 47.6 kJ/mol
   Li: 5 F at 1.85–2.04 Å
   Li: 4 F at 1.87 Å
   Nb: 6 F at 2.03–2.16 Å
   F: 2 Li at 1.87–1.88 Å, 1 Nb at 2.06 Å
   F: 2 Li at 1.85–2.04 Å, 1 Nb at 2.03 Å
   F: 3 Li at 1.87–2.01 Å, 1 Nb at 2.16 Å

* * *

Crystal structures of Li5Fe5Nb2O12 (±7 meV/atom)

1) P1, 224.2 Å³ per formula unit, energy above the lowest 1 meV/atom
   Li: 6 O at 1.93–2.37 Å
   Nb: 6 O at 1.98–2.15 Å, 1 to 2 Fe at 2.63–2.83 Å
   Fe: 6 O at 2.03–2.29 Å, 0 to 1 Nb at 2.63–2.83 Å
   O: 2 to 3 Li at 1.93–2.37 Å, 1 Nb at 1.98–2.15 Å, 2 to 3 Fe at 2.03–2.29 Å
2) P1, 224.0 Å³ per formula unit, energy above the lowest 0 meV/atom
   Li: 6 O at 1.96–2.36 Å
   Nb: 6 O at 1.97–2.15 Å, 1 to 2 Fe at 2.62–2.78 Å
   Fe: 6 O at 2.03–2.27 Å, 0 to 1 Nb at 2.62–2.78 Å
   O: 2 to 3 Li at 1.96–2.36 Å, 1 Nb at 1.97–2.15 Å, 2 to 3 Fe at 2.03–2.27 Å

* * *

Relaxed crystal structures (±1.2 kcal/mol per atom)

### NbFeSi
Space group Pmn2_1 (No. 31), 72 atoms in the conventional cell
Cell: a = 4.878 Å, b = 15.481 Å, c = 12.762 Å
Nb ×2 at 0.5000 0.1942 0.9759; neighbours 6 Si at 2.72–2.90 Å, 5 Fe at 2.86–3.05 Å, 6 Nb at 2.94–3.57 Å
Nb ×2 at 0.5000 0.3984 0.2954; neighbours 3 Si at 2.65–2.85 Å, 8 Fe at 2.76–2.85 Å, 5 Nb at 2.93–3.19 Å
Nb ×2 at 0.5000 0.0384 0.7696; neighbours 7 Si at 2.60–2.73 Å, 4 Fe at 2.90–3.18 Å, 6 Nb at 3.10–3.57 Å
Nb ×2 at 0.5000 0.5208 0.4827; neighbours 7 Fe at 2.71–2.95 Å, 5 Si at 2.79–2.90 Å, 4 Nb at 2.90–3.05 Å
Nb ×2 at 0.5000 0.9202 0.4133; neighbours 7 Si at 2.61–2.85 Å, 4 Fe at 2.82–3.20 Å, 6 Nb at 3.12–3.53 Å
Nb ×2 at 0.5000 0.7110 0.7989; neighbours 6 Si at 2.56–3.10 Å, 7 Fe at 2.79–3.33 Å, 4 Nb at 2.97–3.00 Å
Nb ×2 at 0.5000 0.6982 0.4091; neighbours 5 Si at 2.66–2.79 Å, 6 Fe at 2.82–2.86 Å, 5 Nb at 2.90–3.44 Å
Nb ×2 at 0.5000 0.5090 0.1089; neighbours 8 Fe at 2.79–2.90 Å, 4 Si at 2.80–2.88 Å, 4 Nb at 2.93–2.96 Å
Nb ×2 at 0.5000 0.9035 0.1375; neighbours 7 Si at 2.64–2.75 Å, 4 Fe at 2.88–3.16 Å, 6 Nb at 3.06–3.53 Å
Nb ×2 at 0.5000 0.6896 0.1787; neighbours 5 Si at 2.63–2.82 Å, 6 Fe at 2.77–2.84 Å, 5 Nb at 2.93–3.35 Å
Nb ×2 at 0.5000 0.2061 0.2057; neighbours 6 Si at 2.56–2.92 Å, 6 Fe at 2.70–3.23 Å, 4 Nb at 2.94–3.19 Å
Nb ×2 at 0.5000 0.2128 0.6024; neighbours 7 Si at 2.60–2.88 Å, 5 Fe at 2.85–3.15 Å, 5 Nb at 3.03–3.44 Å
Fe ×4 at 0.2497 0.9296 0.6119; neighbours 5 Si at 2.31–2.42 Å, 2 Fe at 2.44 Å, 5 Nb at 2.71–2.90 Å
Fe ×4 at 0.2494 0.6436 0.9908; neighbours 4 Si at 2.31–2.38 Å, 2 Fe at 2.43 Å, 6 Nb at 2.78–2.93 Å
Fe ×4 at 0.2486 0.8883 0.9103; neighbours 6 Si at 2.40–2.47 Å, 2 Fe at 2.42–2.45 Å, 6 Nb at 3.15–3.33 Å
Fe ×4 at 0.2500 0.6609 0.6071; neighbours 2 Si at 2.39–2.46 Å, 3 Fe at 2.41–2.44 Å, 7 Nb at 2.70–3.05 Å
Fe ×2 at 0.5000 0.3083 0.7932; neighbours 4 Si at 2.26–2.38 Å, 2 Fe at 2.40 Å, 6 Nb at 2.84–2.92 Å
Fe ×4 at 0.2606 0.5601 0.2971; neighbours 4 Fe at 2.34–2.54 Å, 3 Si at 2.41–2.55 Å, 5 Nb at 2.71–2.82 Å
Fe ×2 at 0.5000 0.5501 0.6995; neighbours 4 Fe at 2.41–2.47 Å, 2 Si at 2.44–2.50 Å, 6 Nb at 2.79–2.85 Å
Si ×4 at 0.2475 0.1863 0.7863; neighbours 1 Fe at 2.26 Å, 2 Si at 2.41–2.46 Å, 7 Nb at 2.61–2.72 Å
Si ×2 at 0.5000 0.3962 0.6406; neighbours 6 Fe at 2.35–2.50 Å, 6 Nb at 2.79–2.88 Å
Si ×2 at 0.5000 0.0489 0.5574; neighbours 4 Fe at 2.32–2.44 Å, 5 Nb at 2.60–2.75 Å
Si ×2 at 0.5000 0.7970 0.5794; neighbours 4 Fe at 2.42–2.46 Å, 1 Si at 2.46 Å, 7 Nb at 2.66–3.10 Å
Si ×2 at 0.5000 0.5471 0.8907; neighbours 5 Fe at 2.31–2.44 Å, 6 Nb at 2.80–2.90 Å
Si ×2 at 0.5000 0.0157 0.9729; neighbours 4 Fe at 2.31–2.46 Å, 5 Nb at 2.62–2.76 Å
Si ×2 at 0.5000 0.2501 0.3991; neighbours 4 Fe at 2.36–2.47 Å, 5 Nb at 2.56–2.82 Å
Si ×2 at 0.5000 0.0406 0.2664; neighbours 4 Fe at 2.36–2.46 Å, 5 Nb at 2.64–2.73 Å
Si ×2 at 0.5000 0.3809 0.9545; neighbours 5 Fe at 2.34–2.55 Å, 6 Nb at 2.79–2.90 Å
Si ×2 at 0.5000 0.8713 0.7502; neighbours 4 Fe at 2.33–2.40 Å, 1 Si at 2.46 Å, 4 Nb at 2.56–2.78 Å
Si ×2 at 0.5000 0.7754 0.0005; neighbours 4 Fe at 2.38–2.43 Å, 5 Nb at 2.63–2.77 Å
Volume 40.2 Å³ per formula unit, formation energy -38 kcal/mol

### Nb4Fe4Si7
Space group I4/mmm (No. 139), 60 atoms in the conventional cell
Cell: a = 12.557 Å, c = 4.983 Å
Nb ×8 at 0.6348 0.6348 0.5000; neighbours 7 Si at 2.64–2.81 Å, 4 Fe at 2.98 Å, 6 Nb at 3.10–3.39 Å
Nb ×8 at 0.1918 0.0000 0.5000; neighbours 7 Si at 2.61–2.81 Å, 4 Fe at 3.01 Å, 6 Nb at 3.10–3.41 Å
Fe ×16 at 0.6498 0.1498 0.2500; neighbours 6 Si at 2.30–2.36 Å, 2 Fe at 2.49 Å, 4 Nb at 2.98–3.01 Å
Si ×8 at 0.7924 0.7924 0.5000; neighbours 4 Fe at 2.30 Å, 5 Nb at 2.61–2.81 Å
Si ×8 at 0.2959 0.0000 0.0000; neighbours 4 Fe at 2.36 Å, 4 Nb at 2.64–2.81 Å
Si ×8 at 0.4060 0.0000 0.5000; neighbours 1 Si at 2.36 Å, 4 Fe at 2.36 Å, 1 Nb at 2.69 Å
Si ×4 at 0.0000 0.0000 0.7506; neighbours 2 Si at 2.49 Å, 8 Nb at 2.70–2.71 Å
Volume 196.4 Å³ per formula unit, formation energy -194 kcal/mol
Same arrangement of atoms: Ti4Ni4Ge7, Hf4Co4Ge7, Ti4Co4Si7, Zr4Co4Si7

### Nb4FeSi
Space group P4/mcc (No. 124), 12 atoms in the conventional cell
Cell: a = 6.165 Å, c = 5.049 Å
Nb ×8 at 0.1542 0.3336 0.0000; neighbours 2 Fe at 2.59 Å, 2 Si at 2.68 Å, 11 Nb at 2.80–3.35 Å
Fe ×2 at 0.0000 0.0000 0.7500; neighbours 2 Fe at 2.52 Å, 8 Nb at 2.59 Å
Si ×2 at 0.5000 0.5000 0.7500; neighbours 2 Si at 2.52 Å, 8 Nb at 2.68 Å
Volume 96.0 Å³ per formula unit, formation energy -41 kcal/mol
Same arrangement of atoms: Ta4NiP, Nb4NiSi, Nb4NiP, Ta4CoP